## Relaxed crystal structures (computed, ±6 kJ/mol per atom)

### RbZr12Te16
Space group P-6 (No. 174), 58 atoms in the conventional cell
Cell: a = 11.007 Å, c = 15.700 Å
Rb ×2 at 0.3333 0.6667 0.2506; neighbours 9 Te at 3.56–4.02 Å, 3 Zr at 4.85 Å
Zr ×6 at 0.4580 0.3019 0.7500; neighbours 6 Te at 2.87–2.96 Å, 6 Zr at 3.47–3.93 Å, 1 Rb at 4.85 Å
Zr ×3 at 0.4587 0.3014 0.0000; neighbours 6 Te at 2.89–2.96 Å, 6 Zr at 3.46–3.93 Å
Zr ×3 at 0.4587 0.3014 0.5000; neighbours 6 Te at 2.89–2.96 Å, 6 Zr at 3.46–3.92 Å
Zr ×6 at 0.9654 0.1737 0.8756; neighbours 6 Te at 2.88–2.98 Å, 6 Zr at 3.46–3.94 Å
Zr ×6 at 0.9654 0.1738 0.3756; neighbours 6 Te at 2.88–2.98 Å, 6 Zr at 3.46–3.94 Å
Te ×6 at 0.6256 0.6120 0.7500; neighbours 4 Zr at 2.87–2.96 Å, 1 Rb at 3.56 Å
Te ×3 at 0.6226 0.6120 0.0000; neighbours 4 Zr at 2.88–2.96 Å
Te ×3 at 0.6226 0.6120 0.5000; neighbours 4 Zr at 2.88–2.96 Å
Te ×2 at 0.6667 0.3333 0.8748; neighbours 6 Zr at 2.90 Å
Te ×2 at 0.6667 0.3333 0.3748; neighbours 6 Zr at 2.90 Å
Te ×6 at 0.6750 0.9532 0.8754; neighbours 4 Zr at 2.89–2.98 Å, 1 Rb at 4.02 Å
Te ×6 at 0.6750 0.9532 0.3755; neighbours 4 Zr at 2.89–2.98 Å, 1 Rb at 4.01 Å
Te ×1 at 0.0000 0.0000 0.0000; neighbours 6 Zr at 2.89 Å
Te ×2 at 0.0000 0.0000 0.7500; neighbours 6 Zr at 2.90 Å
Te ×1 at 0.0000 0.0000 0.5000; neighbours 6 Zr at 2.89 Å
Volume 823.7 Å³ per formula unit, formation energy -3138 kJ/mol

### Rb2ZrTe3
Space group P2_1/c (No. 14), 24 atoms in the conventional cell
Cell: a = 9.692 Å, b = 14.187 Å, c = 6.887 Å, β = 108.27 °
Rb ×4 at 0.8426 0.0495 0.6734; neighbours 8 Te at 3.56–4.29 Å, 5 Rb at 4.22–5.04 Å, 3 Zr at 4.41–4.85 Å
Rb ×4 at 0.5946 0.1340 0.0781; neighbours 6 Te at 3.49–3.86 Å, 6 Rb at 4.21–5.04 Å, 2 Zr at 4.28–4.34 Å
Zr ×4 at 0.2044 0.2524 0.6718; neighbours 6 Te at 2.80–3.04 Å, 2 Zr at 3.44 Å, 5 Rb at 4.28–4.85 Å
Te ×4 at 0.2224 0.0856 0.9055; neighbours 2 Zr at 2.84–2.98 Å, 5 Rb at 3.49–4.29 Å
Te ×4 at 0.9724 0.1843 0.2978; neighbours 2 Zr at 2.80–3.00 Å, 4 Rb at 3.57–3.99 Å
Te ×4 at 0.4124 0.1493 0.4937; neighbours 2 Zr at 2.85–3.04 Å, 5 Rb at 3.50–4.21 Å
Volume 224.8 Å³ per formula unit, formation energy -686 kJ/mol

### Rb3Th
Space group Pm-3m (No. 221), 4 atoms in the conventional cell
Cell: a = 6.266 Å
Rb ×3 at 0.0000 0.5000 0.5000; neighbours 8 Rb at 4.43 Å, 4 Th at 4.43 Å
Th ×1 at 0.0000 0.0000 0.0000; neighbours 12 Rb at 4.43 Å
Volume 246.0 Å³ per formula unit, formation energy 369 kJ/mol
Same arrangement of atoms: PtIn3, NiIn3, NaAl3, Y3Bi

## Relaxed crystal structures (±0.07 eV per atom)

Rb3Th
Space group Fm-3m (No. 225), 16 atoms in the conventional cell
Cell: a = 9.958 Å
Rb ×8 at 0.7500 0.2500 0.2500
Rb ×4 at 0.0000 0.0000 0.0000
Th ×4 at 0.0000 0.0000 0.5000
Volume 246.8 Å³ per formula unit, formation energy 3.83 eV per formula unit
Same arrangement of atoms: Cs3Sb, Yb3Cd, Rb3Y, Pd3Sb

Rb8Tl11
Space group R-3c (No. 167), 114 atoms in the conventional cell
Cell: a = 10.098 Å, c = 51.468 Å
Rb ×36 at 0.6017 0.6369 0.3118
Rb ×12 at 0.6667 0.3333 0.2535
Tl ×36 at 0.7122 0.0079 0.2809
Tl ×18 at 0.6667 0.1203 0.0833
Tl ×12 at 0.6667 0.3333 0.1351
Volume 757.5 Å³ per formula unit, formation energy −3.15 eV per formula unit
Same arrangement of atoms: K8Tl11

RbTl3
Space group P6_3/mmc (No. 194), 8 atoms in the conventional cell
Cell: a = 7.859 Å, c = 5.134 Å
Rb ×2 at 0.3333 0.6667 0.7500
Tl ×6 at 0.1400 0.2801 0.2500
Volume 137.3 Å³ per formula unit, formation energy −0.32 eV per formula unit

Rb3Tl
Space group I4/mmm (No. 139), 8 atoms in the conventional cell
Cell: a = 6.357 Å, c = 10.563 Å
Rb ×4 at 0.0000 0.5000 0.7500
Rb ×2 at 0.0000 0.0000 0.5000
Tl ×2 at 0.0000 0.0000 0.0000
Volume 213.4 Å³ per formula unit, formation energy 0.22 eV per formula unit